## KJF3, J = Fe, Co, Ni and Zn, space group Pm-3m (No. 221) (computed, from a machine-learned potential, ±0.03 eV/atom)

compound: KFeF3, KCoF3, KNiF3, KZnF3
a (Å): 4.091, 4.046, 3.990, 4.028
energy of formation (eV/atom): -2.746, -2.672, -2.653, -2.881

* * *

## Polymorphs of K3SO4F (±6 kJ/mol)

A) P-43m, 153.1 Å³ per formula unit, energy above the lowest 24.3 kJ/mol; a = 5.350 Å
   K (0.000, 0.500, 0.500): 2 F at 2.68 Å, 4 O at 2.71 Å
   S (0.000, 0.000, 0.000): 4 O at 1.48 Å
   O (0.841, 0.841, 0.159): 1 S at 1.48 Å, 3 K at 2.71 Å
   F (0.500, 0.500, 0.500): 6 K at 2.68 Å

B) I4/mcm, 139.0 Å³ per formula unit, energy above the lowest 0.0 kJ/mol; a = 7.164 Å, c = 10.830 Å
   K (0.689, 0.189, 0.500): 2 F at 2.61 Å, 6 O at 2.69–2.92 Å
   K (0.000, 0.000, 0.250): 2 F at 2.71 Å, 8 O at 2.99 Å
   S (0.500, 0.000, 0.250): 4 O at 1.48 Å
   O (0.118, 0.382, 0.170): 1 S at 1.48 Å, 5 K at 2.69–2.99 Å
   F (0.500, 0.500, 0.500): 6 K at 2.61–2.71 Å

* * *

## Reaction energies between solids at 0 K

2 KF + Rb2O → K2O + 2 RbF   -5 ± 11 kJ/mol
K2Te + CaS → K2S + CaTe   90 ± 14 kJ/mol

* * *

## Crystal structures (±0.03 eV per atom)

### Rb2KYF6
Space group P2_1/c (No. 14), 20 atoms in the conventional cell
Cell: a = 6.433 Å, b = 6.613 Å, c = 11.129 Å, β = 124.87 °
K ×2 at 0.0000 0.0000 0.5000
Rb ×4 at 0.7656 0.9530 0.7517
Y ×2 at 0.5000 0.0000 0.0000
F ×4 at 0.7360 0.2660 0.0552
F ×4 at 0.1872 0.1855 0.9572
F ×4 at 0.3662 0.4614 0.2735
Volume 194.2 Å³ per formula unit, formation energy −35.90 eV per formula unit

### K3RhF6
Space group Fm-3m (No. 225), 40 atoms in the conventional cell
Cell: a = 8.769 Å
K ×8 at 0.7500 0.2500 0.2500
K ×4 at 0.0000 0.0000 0.0000
Rh ×4 at 0.0000 0.0000 0.5000
F ×24 at 0.0000 0.0000 0.7234
Volume 168.6 Å³ per formula unit, formation energy −25.37 eV per formula unit

### K3RuF6
Space group I4/mmm (No. 139), 20 atoms in the conventional cell
Cell: a = 6.208 Å, c = 8.905 Å
K ×4 at 0.0000 0.5000 0.2500
K ×2 at 0.0000 0.0000 0.5000
Ru ×2 at 0.5000 0.5000 0.5000
F ×4 at 0.0000 0.0000 0.2264
F ×8 at 0.7766 0.7766 0.0000
Volume 171.6 Å³ per formula unit, formation energy −25.24 eV per formula unit

### KRuF6
Space group R-3m (No. 166), 24 atoms in the conventional cell
Cell: a = 7.430 Å, c = 7.239 Å
K ×3 at 0.0000 0.0000 0.5000
Ru ×3 at 0.6667 0.3333 0.3333
F ×18 at 0.7826 0.5652 0.4851
Volume 115.4 Å³ per formula unit, formation energy −17.00 eV per formula unit

### K2TlRuF6
Space group P-1 (No. 2), 10 atoms in the conventional cell
Cell: a = 6.063 Å, b = 6.112 Å, c = 6.216 Å, α = 63.57 °, β = 63.66 °, γ = 63.97 °
K ×2 at 0.2300 0.2410 0.2287
Tl ×1 at 0.5000 0.5000 0.5000
Ru ×1 at 0.0000 0.0000 0.0000
F ×2 at 0.1929 0.6858 0.8834
F ×2 at 0.0998 0.8081 0.3135
F ×2 at 0.3177 0.1051 0.8279
Volume 176.3 Å³ per formula unit, formation energy −22.75 eV per formula unit

### KSbF6
Space group P4_2/mcm (No. 132), 16 atoms in the conventional cell
Cell: a = 5.180 Å, c = 9.667 Å
K ×2 at 0.5000 0.5000 0.7500
Sb ×2 at 0.0000 0.0000 0.0000
F ×8 at 0.8181 0.1819 0.1363
F ×4 at 0.2573 0.7427 0.5000
Volume 129.7 Å³ per formula unit, formation energy −21.84 eV per formula unit

### KSb4F13
Space group I-4 (No. 82), 36 atoms in the conventional cell
Cell: a = 9.498 Å, c = 6.303 Å
K ×2 at 0.5000 0.5000 0.0000
Sb ×8 at 0.2023 0.4755 0.4965
F ×8 at 0.9043 0.7701 0.2292
F ×8 at 0.0700 0.1504 0.8363
F ×2 at 0.0000 0.5000 0.2500
F ×8 at 0.1314 0.4147 0.9029
Volume 284.3 Å³ per formula unit, formation energy −45.47 eV per formula unit

### KSbF4
Space group Pmmn (No. 59), 48 atoms in the conventional cell, origin choice 2
Cell: a = 11.454 Å, b = 16.014 Å, c = 4.491 Å
K ×4 at 0.7500 0.3667 0.6125
K ×4 at 0.0000 0.5000 0.0000
Sb ×4 at 0.7500 0.5959 0.4302
Sb ×4 at 0.9999 0.7500 0.9417
F ×4 at 0.0781 0.7500 0.3269
F ×4 at 0.7500 0.5408 0.0472
F ×8 at 0.0955 0.3491 0.8101
F ×8 at 0.1323 0.0081 0.4813
F ×8 at 0.8831 0.1589 0.1239
Volume 103.0 Å³ per formula unit, formation energy −16.15 eV per formula unit

* * *

## Crystal structures (±0.7 kcal/mol per atom)

KSnSO4F
Space group P-1 (No. 2), 16 atoms in the conventional cell
Cell: a = 6.059 Å, b = 7.057 Å, c = 7.174 Å, α = 107.31 °, β = 102.13 °, γ = 110.12 °
K ×2 at 0.6924 0.3363 0.1306; neighbours 2 F at 2.67–2.70 Å, 7 O at 2.67–3.54 Å
Sn ×2 at 0.8702 0.9472 0.7060; neighbours 2 F at 2.05–2.65 Å, 3 O at 2.22–2.42 Å
S ×2 at 0.6673 0.3615 0.6612; neighbours 4 O at 1.46–1.50 Å
O ×2 at 0.5250 0.6411 0.2461; neighbours 1 S at 1.46 Å, 2 K at 2.67–2.82 Å
O ×2 at 0.1840 0.4180 0.3283; neighbours 1 S at 1.47 Å, 1 Sn at 2.41 Å, 2 K at 2.79–3.54 Å
O ×2 at 0.1575 0.7073 0.2317; neighbours 1 S at 1.48 Å, 1 Sn at 2.42 Å, 2 K at 2.87–2.90 Å
O ×2 at 0.5452 0.2046 0.4362; neighbours 1 S at 1.50 Å, 1 Sn at 2.22 Å, 1 K at 2.82 Å
F ×2 at 0.2355 0.0243 0.0375; neighbours 2 Sn at 2.05–2.65 Å, 2 K at 2.67–2.70 Å
Volume 128.9 Å³ per formula unit, formation energy -367 kcal/mol

K2ZrS2O10F2
Space group P-1 (No. 2), 68 atoms in the conventional cell
Cell: a = 7.206 Å, b = 10.835 Å, c = 13.888 Å, α = 111.15 °, β = 90.06 °, γ = 90.00 °
K ×2 at 0.2257 0.0264 0.4363; neighbours 9 O at 2.69–3.47 Å, 1 F at 2.92 Å
K ×2 at 0.7262 0.9741 0.0636; neighbours 9 O at 2.70–3.47 Å, 1 F at 2.92 Å
K ×2 at 0.9822 0.6396 0.8348; neighbours 2 F at 2.64 Å, 7 O at 2.75–3.48 Å
K ×2 at 0.4827 0.3605 0.6655; neighbours 2 F at 2.64 Å, 7 O at 2.75–3.48 Å
Zr ×2 at 0.9826 0.2582 0.8279; neighbours 2 F at 1.97–1.98 Å, 6 O at 2.13–2.49 Å
Zr ×2 at 0.4817 0.7412 0.6716; neighbours 2 F at 1.97–1.98 Å, 6 O at 2.13–2.49 Å
S ×2 at 0.9567 0.3210 0.6453; neighbours 4 O at 1.43–1.53 Å
S ×2 at 0.4567 0.6787 0.8544; neighbours 4 O at 1.43–1.53 Å
S ×2 at 0.2952 0.0445 0.6893; neighbours 4 O at 1.44–1.51 Å
S ×2 at 0.7945 0.9559 0.8110; neighbours 4 O at 1.44–1.51 Å
O ×2 at 0.1148 0.3426 0.7217; neighbours 1 S at 1.52 Å, 1 Zr at 2.21 Å, 2 K at 2.79–3.18 Å
O ×2 at 0.6140 0.6563 0.7775; neighbours 1 S at 1.52 Å, 1 Zr at 2.21 Å, 2 K at 2.79–3.16 Å
O ×2 at 0.8245 0.2445 0.6899; neighbours 1 S at 1.53 Å, 1 Zr at 2.19 Å, 2 K at 2.84 Å
O ×2 at 0.3245 0.7553 0.8098; neighbours 1 S at 1.53 Å, 1 Zr at 2.19 Å, 2 K at 2.84 Å
O ×2 at 0.0141 0.2404 0.5430; neighbours 1 S at 1.43 Å, 2 K at 2.73–3.47 Å
O ×2 at 0.5156 0.7594 0.9564; neighbours 1 S at 1.43 Å, 2 K at 2.73–3.47 Å
O ×2 at 0.8712 0.4450 0.6542; neighbours 1 S at 1.44 Å, 2 K at 2.75–2.97 Å
O ×2 at 0.3706 0.5551 0.8460; neighbours 1 S at 1.44 Å, 2 K at 2.75–2.97 Å
O ×2 at 0.2328 0.1464 0.7906; neighbours 1 S at 1.51 Å, 1 Zr at 2.13 Å, 1 K at 2.79 Å
O ×2 at 0.7312 0.8537 0.7099; neighbours 1 S at 1.51 Å, 1 Zr at 2.13 Å, 1 K at 2.79 Å
O ×2 at 0.3548 0.9314 0.7195; neighbours 1 S at 1.49 Å, 1 Zr at 2.13 Å, 1 K at 2.87 Å
O ×2 at 0.8568 0.0677 0.7800; neighbours 1 S at 1.49 Å, 1 Zr at 2.13 Å, 1 K at 2.86 Å
O ×2 at 0.4508 0.0962 0.6499; neighbours 1 S at 1.45 Å, 3 K at 2.74–3.22 Å
O ×2 at 0.9487 0.9035 0.8512; neighbours 1 S at 1.45 Å, 3 K at 2.74–3.20 Å
O ×2 at 0.1406 0.0064 0.6186; neighbours 1 S at 1.44 Å, 2 K at 2.69–2.73 Å
O ×2 at 0.6401 0.9960 0.8814; neighbours 1 S at 1.44 Å, 2 K at 2.70–2.74 Å
O ×2 at 0.2510 0.3861 0.9259; neighbours 1 Zr at 2.48 Å
O ×2 at 0.7507 0.6142 0.5744; neighbours 1 Zr at 2.48 Å
O ×2 at 0.1440 0.7262 0.6317; neighbours 1 Zr at 2.49 Å, 1 K at 3.48 Å
O ×2 at 0.6450 0.2736 0.8682; neighbours 1 Zr at 2.49 Å, 1 K at 3.48 Å
F ×2 at 0.0043 0.2370 0.9634; neighbours 1 Zr at 1.98 Å, 2 K at 2.64–2.92 Å
F ×2 at 0.5038 0.7629 0.5364; neighbours 1 Zr at 1.98 Å, 2 K at 2.64–2.92 Å
F ×2 at 0.8987 0.4419 0.8960; neighbours 1 Zr at 1.97 Å, 1 K at 2.64 Å
F ×2 at 0.3979 0.5575 0.6033; neighbours 1 Zr at 1.97 Å, 1 K at 2.65 Å
Volume 252.8 Å³ per formula unit, formation energy -729 kcal/mol

K2Sb2SeO5F6
Space group P2_12_12_1 (No. 19), 64 atoms in the conventional cell
Cell: a = 5.920 Å, b = 12.054 Å, c = 14.514 Å
K ×4 at 0.0588 0.2736 0.2373; neighbours 6 F at 2.61–2.79 Å, 4 O at 2.72–3.30 Å
K ×4 at 0.4651 0.5259 0.3376; neighbours 6 F at 2.62–3.12 Å, 5 O at 2.82–3.44 Å
Sb ×4 at 0.5378 0.3501 0.0714; neighbours 3 F at 1.93–1.99 Å, 1 O at 2.45 Å
Sb ×4 at 0.4608 0.7219 0.0913; neighbours 3 F at 1.93–1.96 Å
Se ×4 at 0.9946 0.0321 0.4148; neighbours 4 O at 1.64 Å
O ×4 at 0.1463 0.9447 0.3534; neighbours 1 Se at 1.65 Å, 1 Sb at 2.45 Å, 1 K at 2.73 Å
O ×4 at 0.1408 0.6156 0.1559; neighbours 1 Se at 1.65 Å, 2 K at 2.72–3.44 Å
O ×4 at 0.1879 0.4648 0.0217; neighbours 1 Se at 1.64 Å, 1 K at 2.82 Å
O ×4 at 0.3343 0.8966 0.9813; neighbours 1 Se at 1.64 Å, 1 K at 3.28 Å
O ×4 at 0.0364 0.0184 0.1694; neighbours 4 K at 2.95–3.30 Å
F ×4 at 0.4153 0.3926 0.1891; neighbours 1 Sb at 1.93 Å, 2 K at 2.65–2.70 Å
F ×4 at 0.3010 0.2336 0.0759; neighbours 1 Sb at 1.99 Å, 2 K at 2.79–3.12 Å
F ×4 at 0.2847 0.7309 0.3727; neighbours 1 Sb at 1.96 Å, 2 K at 2.64–2.74 Å
F ×4 at 0.4142 0.1575 0.2975; neighbours 1 Sb at 1.94 Å, 2 K at 2.62–2.67 Å
F ×4 at 0.2877 0.3267 0.3939; neighbours 1 Sb at 1.96 Å, 2 K at 2.72–2.75 Å
F ×4 at 0.2938 0.8277 0.1642; neighbours 1 Sb at 1.93 Å, 2 K at 2.61–2.78 Å
Volume 258.9 Å³ per formula unit, formation energy -669 kcal/mol

K3SeO4F
Space group I4/mcm (No. 140), 36 atoms in the conventional cell
Cell: a = 7.228 Å, c = 11.368 Å
K ×4 at 0.0000 0.0000 0.2500; neighbours 2 F at 2.84 Å, 8 O at 3.00 Å
K ×8 at 0.3125 0.8125 0.5000; neighbours 2 F at 2.63 Å, 6 O at 2.65–2.98 Å
Se ×4 at 0.0000 0.5000 0.2500; neighbours 4 O at 1.64 Å
O ×16 at 0.3712 0.8712 0.1645; neighbours 1 Se at 1.64 Å, 5 K at 2.65–3.00 Å
F ×4 at 0.5000 0.5000 0.5000; neighbours 6 K at 2.63–2.84 Å
Volume 148.5 Å³ per formula unit, formation energy -403 kcal/mol

K5Y2Si4O13F
Space group P2_1/m (No. 11), 50 atoms in the conventional cell
Cell: a = 7.105 Å, b = 5.755 Å, c = 17.870 Å, β = 92.46 °
K ×2 at 0.4751 0.7500 0.2498; neighbours 2 F at 2.88 Å, 10 O at 2.90–3.34 Å
K ×2 at 0.8732 0.7500 0.6958; neighbours 1 F at 2.65 Å, 10 O at 2.71–3.48 Å
K ×2 at 0.2063 0.7500 0.8164; neighbours 1 F at 2.64 Å, 8 O at 2.81–3.00 Å
K ×2 at 0.1988 0.7500 0.0046; neighbours 9 O at 2.89–3.16 Å
K ×2 at 0.7327 0.7500 0.4898; neighbours 10 O at 2.74–3.37 Å
Y ×2 at 0.6698 0.7500 0.8901; neighbours 5 O at 2.19–2.23 Å, 1 F at 2.49 Å
Y ×2 at 0.4068 0.7500 0.6313; neighbours 5 O at 2.17–2.24 Å, 1 F at 2.43 Å
Si ×2 at 0.6641 0.7500 0.0834; neighbours 4 O at 1.61–1.67 Å
Si ×2 at 0.0383 0.7500 0.1740; neighbours 4 O at 1.59–1.65 Å
Si ×2 at 0.9156 0.7500 0.3319; neighbours 4 O at 1.60–1.65 Å
Si ×2 at 0.2861 0.7500 0.4233; neighbours 4 O at 1.62–1.67 Å
O ×4 at 0.5442 0.5156 0.0927; neighbours 1 Si at 1.61 Å, 1 Y at 2.19 Å, 4 K at 2.81–3.17 Å
O ×2 at 0.7830 0.7500 0.0082; neighbours 1 Si at 1.62 Å, 1 Y at 2.23 Å, 3 K at 2.89–2.96 Å
O ×2 at 0.8099 0.7500 0.1595; neighbours 2 Si at 1.63–1.67 Å, 3 K at 2.91–2.93 Å
O ×4 at 0.1253 0.5141 0.1441; neighbours 1 Si at 1.59 Å, 1 Y at 2.21 Å, 4 K at 2.91–3.34 Å
O ×2 at 0.0703 0.7500 0.2660; neighbours 2 Si at 1.64 Å, 3 K at 2.90–2.98 Å
O ×4 at 0.7922 0.5168 0.3277; neighbours 1 Si at 1.60 Å, 1 Y at 2.23 Å, 4 K at 2.88–3.24 Å
O ×2 at 0.0520 0.7500 0.4088; neighbours 2 Si at 1.65–1.67 Å, 3 K at 2.74–3.48 Å
O ×4 at 0.3715 0.5175 0.3868; neighbours 1 Si at 1.62 Å, 1 Y at 2.24 Å, 4 K at 2.71–3.37 Å
O ×2 at 0.3197 0.7500 0.5135; neighbours 1 Si at 1.62 Å, 1 Y at 2.17 Å, 3 K at 2.90–2.98 Å
F ×2 at 0.5415 0.7500 0.7585; neighbours 2 Y at 2.43–2.49 Å, 4 K at 2.64–2.88 Å
Volume 365.0 Å³ per formula unit, formation energy -1823 kcal/mol

K2SnOF6
Space group Fddd (No. 70), 160 atoms in the conventional cell, origin choice 2
Cell: a = 12.048 Å, b = 13.220 Å, c = 17.450 Å
K ×16 at 0.3750 0.8750 0.4996; neighbours 10 F at 2.77–3.11 Å
K ×16 at 0.0882 0.8750 0.3750; neighbours 6 F at 2.58–2.61 Å, 2 O at 3.09 Å
Sn ×16 at 0.8750 0.1537 0.3750; neighbours 6 F at 1.95–1.96 Å
O ×16 at 0.3750 0.8750 0.7763; neighbours 2 K at 3.09 Å
F ×32 at 0.8501 0.1625 0.4860; neighbours 1 Sn at 1.96 Å, 3 K at 2.58–2.84 Å
F ×32 at 0.2647 0.2616 0.8632; neighbours 1 Sn at 1.96 Å, 3 K at 2.61–3.11 Å
F ×32 at 0.9909 0.0512 0.3787; neighbours 1 Sn at 1.95 Å, 2 K at 2.61–2.94 Å
Volume 173.7 Å³ per formula unit, formation energy -558 kcal/mol